Relaxed crystal structures (computed, ±0.07 eV/atom)

### Be2PtCu
Space group Fm-3m (No. 225), 16 atoms in the conventional cell
Cell: a = 5.521 Å
Be ×8 at 0.7500 0.7500 0.2500; neighbours 4 Cu at 2.39 Å, 4 Pt at 2.39 Å
Cu ×4 at 0.0000 0.0000 0.0000; neighbours 8 Be at 2.39 Å, 6 Pt at 2.76 Å
Pt ×4 at 0.5000 0.5000 0.5000; neighbours 8 Be at 2.39 Å, 6 Cu at 2.76 Å
Volume 42.1 Å³ per formula unit, formation energy -0.454 eV/atom
Same arrangement of atoms: HoLuTl2, Li2LuIn, MgTbTl2, Li2TlIn

### ThH20C4N8S2O15
Space group C2/c (No. 15), 400 atoms in the conventional cell
Cell: a = 15.861 Å, b = 7.950 Å, c = 32.299 Å, β = 95.25 °
Th ×8 at 0.7292 0.5066 0.6200; neighbours 9 O at 2.31–2.63 Å
H ×8 at 0.5993 0.8728 0.7349; neighbours 1 N at 1.01 Å
H ×8 at 0.6910 0.7784 0.7207; neighbours 1 N at 1.01 Å
H ×8 at 0.9763 0.3684 0.6867; neighbours 1 N at 1.01 Å
H ×8 at 0.9837 0.2727 0.6388; neighbours 1 N at 1.01 Å
H ×8 at 0.6153 0.0573 0.5748; neighbours 1 N at 1.01 Å
H ×8 at 0.6241 0.8855 0.6090; neighbours 1 N at 1.01 Å
H ×8 at 0.7239 0.1028 0.5343; neighbours 1 N at 1.01 Å
H ×8 at 0.7929 0.9449 0.5249; neighbours 1 N at 1.01 Å
H ×8 at 0.9521 0.6660 0.6353; neighbours 1 N at 1.01 Å
H ×8 at 0.5176 0.2308 0.5975; neighbours 1 N at 1.01 Å
H ×8 at 0.5069 0.1770 0.7060; neighbours 1 N at 1.01 Å
H ×8 at 0.6065 0.2644 0.7182; neighbours 1 N at 1.01 Å
H ×8 at 0.8626 0.8929 0.6469; neighbours 1 N at 1.01 Å
H ×8 at 0.8899 0.0444 0.6104; neighbours 1 N at 1.01 Å
H ×8 at 0.8001 0.9967 0.7064; neighbours 1 N at 1.01 Å
H ×8 at 0.7626 0.2040 0.7042; neighbours 1 N at 1.01 Å
H ×8 at 0.8952 0.3995 0.5786; neighbours 1 O at 0.98 Å
H ×8 at 0.8695 0.5730 0.5580; neighbours 1 O at 0.97 Å
H ×8 at 0.9222 0.1576 0.5452; neighbours 1 O at 0.98 Å
H ×8 at 0.5051 0.6605 0.5721; neighbours 1 O at 0.97 Å
C ×8 at 0.5924 0.7662 0.6768; neighbours 1 O at 1.27 Å, 2 N at 1.33 Å
C ×8 at 0.7113 0.8926 0.5682; neighbours 1 O at 1.27 Å, 2 N at 1.33 Å
C ×8 at 0.5689 0.2569 0.6567; neighbours 1 O at 1.27 Å, 2 N at 1.33 Å
C ×8 at 0.8236 0.1351 0.6551; neighbours 1 O at 1.27 Å, 2 N at 1.33 Å
S ×8 at 0.8334 0.6119 0.7051; neighbours 4 O at 1.46–1.51 Å
S ×8 at 0.6136 0.3912 0.5414; neighbours 4 O at 1.45–1.51 Å
N ×8 at 0.6283 0.8008 0.7146; neighbours 2 H at 1.01 Å, 1 C at 1.33 Å
N ×8 at 0.5116 0.8086 0.6667; neighbours 2 H at 1.01 Å, 1 C at 1.34 Å
N ×8 at 0.6481 0.9578 0.5874; neighbours 2 H at 1.01 Å, 1 C at 1.33 Å
N ×8 at 0.7380 0.9786 0.5362; neighbours 2 H at 1.01 Å, 1 C at 1.34 Å
N ×8 at 0.5078 0.2125 0.6277; neighbours 2 H at 1.01 Å, 1 C at 1.33 Å
N ×8 at 0.5574 0.2399 0.6968; neighbours 2 H at 1.01 Å, 1 C at 1.33 Å
N ×8 at 0.8634 0.0130 0.6367; neighbours 2 H at 1.01 Å, 1 C at 1.33 Å
N ×8 at 0.7911 0.1070 0.6910; neighbours 2 H at 1.01 Å, 1 C at 1.33 Å
O ×8 at 0.8408 0.6710 0.6612; neighbours 1 S at 1.51 Å, 1 Th at 2.49 Å
O ×8 at 0.7621 0.4923 0.7011; neighbours 1 S at 1.47 Å, 1 Th at 2.63 Å
O ×8 at 0.8147 0.7557 0.7310; neighbours 1 S at 1.46 Å
O ×8 at 0.9132 0.5313 0.7205; neighbours 1 S at 1.46 Å
O ×8 at 0.5970 0.5241 0.5725; neighbours 1 S at 1.50 Å, 1 Th at 2.49 Å
O ×8 at 0.7032 0.3403 0.5554; neighbours 1 S at 1.51 Å, 1 Th at 2.47 Å
O ×8 at 0.6084 0.4606 0.4997; neighbours 1 S at 1.45 Å
O ×8 at 0.5577 0.2473 0.5446; neighbours 1 S at 1.46 Å
O ×8 at 0.6341 0.6963 0.6497; neighbours 1 C at 1.27 Å, 1 Th at 2.40 Å
O ×8 at 0.7452 0.7535 0.5794; neighbours 1 C at 1.27 Å, 1 Th at 2.39 Å
O ×8 at 0.6384 0.3145 0.6461; neighbours 1 C at 1.27 Å, 1 Th at 2.31 Å
O ×8 at 0.8188 0.2794 0.6381; neighbours 1 C at 1.27 Å, 1 Th at 2.34 Å
O ×8 at 0.8650 0.5047 0.5826; neighbours 2 H at 0.97 Å, 1 Th at 2.56 Å
O ×8 at 0.9470 0.2005 0.5720; neighbours 2 H at 0.97 Å
O ×8 at 0.9031 0.6760 0.5065
Volume 506.9 Å³ per formula unit, formation energy -0.946 eV/atom

### Ba3GeO5
Space group R3m (No. 160), 81 atoms in the conventional cell
Cell: a = 7.933 Å, c = 28.229 Å
Ba ×9 at 0.8339 0.1661 0.6683; neighbours 6 O at 2.68–2.76 Å
Ba ×9 at 0.5100 0.4900 0.7789; neighbours 6 O at 2.66–2.73 Å
Ba ×9 at 0.8232 0.6464 0.8908; neighbours 6 O at 2.66–2.75 Å
Ge ×3 at 0.0000 0.0000 0.7845; neighbours 4 O at 1.76 Å
Ge ×3 at 0.3333 0.6667 0.6718; neighbours 4 O at 1.76 Å
Ge ×3 at 0.3333 0.6667 0.8906; neighbours 4 O at 1.75 Å
O ×3 at 0.0000 0.0000 0.8472; neighbours 1 Ge at 1.77 Å, 3 Ba at 2.72 Å
O ×9 at 0.4547 0.5453 0.8708; neighbours 1 Ge at 1.76 Å, 3 Ba at 2.68–2.70 Å
O ×9 at 0.8794 0.7588 0.7634; neighbours 1 Ge at 1.76 Å, 3 Ba at 2.66–2.76 Å
O ×9 at 0.8789 0.7579 0.9844; neighbours 1 Ge at 1.76 Å, 3 Ba at 2.70–2.75 Å
O ×3 at 0.6667 0.3333 0.7222; neighbours 6 Ba at 2.68–2.76 Å
O ×3 at 0.6667 0.3333 0.8355; neighbours 6 Ba at 2.66–2.68 Å
O ×3 at 0.6667 0.3333 0.9497; neighbours 6 Ba at 2.71 Å
O ×3 at 0.3333 0.6667 0.7345; neighbours 1 Ge at 1.77 Å, 3 Ba at 2.73 Å
O ×3 at 0.3333 0.6667 0.9527; neighbours 1 Ge at 1.75 Å, 3 Ba at 2.68 Å
Volume 170.9 Å³ per formula unit, formation energy -2.812 eV/atom
Same arrangement of atoms: Ca3SiO5